Crystal structures of Ti (computed, ±0.6 kJ/mol)

A) P-3m1, 27.2 Å³ per formula unit, relative energy 34.6 kJ/mol; a = 2.932 Å, c = 21.936 Å
   Ti: 9 to 12 Ti at 2.78–2.94 Å
B) P1, 17.6 Å³ per formula unit, relative energy 13.2 kJ/mol; a = 11.432 Å, b = 12.033 Å, c = 12.844 Å, α = 94.1 °, β = 90.6 °, γ = 91.0 °
   Ti: 13 to 17 Ti at 2.50–4.00 Å
C) P6_3/mmc, 17.5 Å³ per formula unit, relative energy 0.0 kJ/mol; a = 2.943 Å, c = 4.665 Å
   Ti: 12 Ti at 2.89–2.94 Å

* * *

Crystal structures of Ti17N6O24 (±7 meV/atom)

1) P-1, 535.3 Å³ per formula unit, relative energy 1 meV/atom
   Ti: 4 to 5 O at 1.74–2.21 Å, 1 to 2 N at 1.89–2.11 Å, 0 to 1 Ti at 2.87–2.89 Å
   N: 3 to 4 Ti at 1.89–2.11 Å
   O: 2 to 4 Ti at 1.74–2.21 Å
2) P2_1/m, 535.4 Å³ per formula unit, relative energy 3 meV/atom
   Ti: 4 to 5 O at 1.73–2.23 Å, 1 to 2 N at 1.90–2.05 Å, 0 to 1 Ti at 2.90 Å
   N: 3 to 4 Ti at 1.90–2.05 Å
   O: 2 to 4 Ti at 1.73–2.23 Å
3) P-1, 535.5 Å³ per formula unit, relative energy 2 meV/atom
   Ti: 4 to 5 O at 1.75–2.19 Å, 1 to 2 N at 1.88–2.08 Å, 0 to 1 Ti at 2.89 Å
   N: 3 to 4 Ti at 1.88–2.08 Å
   O: 2 to 4 Ti at 1.75–2.19 Å
4) P2_1/m, 535.5 Å³ per formula unit, relative energy 1 meV/atom
   Ti: 4 to 5 O at 1.75–2.19 Å, 1 to 2 N at 1.89–2.08 Å, 0 to 1 Ti at 2.88 Å
   N: 3 to 4 Ti at 1.89–2.08 Å
   O: 2 to 4 Ti at 1.75–2.19 Å
5) P-1, 535.3 Å³ per formula unit, relative energy 2 meV/atom
   Ti: 4 to 5 O at 1.74–2.19 Å, 1 to 2 N at 1.88–2.11 Å, 0 to 1 Ti at 2.88–2.89 Å
   N: 3 to 4 Ti at 1.88–2.11 Å
   O: 2 to 4 Ti at 1.74–2.19 Å
6) C2, 535.2 Å³ per formula unit, relative energy 0 meV/atom
   Ti: 4 to 5 O at 1.73–2.24 Å, 1 to 2 N at 1.89–2.04 Å, 0 to 1 Ti at 2.88 Å
   N: 3 to 4 Ti at 1.89–2.04 Å
   O: 2 to 4 Ti at 1.73–2.24 Å
7) P2/c, 535.1 Å³ per formula unit, relative energy 2 meV/atom
   Ti: 4 to 5 O at 1.74–2.21 Å, 1 to 2 N at 1.88–2.05 Å, 0 to 1 Ti at 2.90 Å
   N: 3 to 4 Ti at 1.88–2.05 Å
   O: 2 to 4 Ti at 1.74–2.21 Å
8) P2_1/m, 535.7 Å³ per formula unit, relative energy 2 meV/atom
   Ti: 4 to 5 O at 1.73–2.22 Å, 1 to 2 N at 1.89–2.05 Å
   N: 3 to 4 Ti at 1.89–2.05 Å
   O: 2 to 4 Ti at 1.73–2.22 Å

* * *

Crystal structures of Ti2C3N6 (±1.7 kcal/mol)

1) C2/c, 132.8 Å³ per formula unit, energy above the lowest 0.0 kcal/mol; a = 9.868 Å, b = 5.635 Å, c = 9.989 Å, β = 107.0 °
   Ti (0.409, 0.748, 0.498): 6 N at 2.09–2.19 Å
   C (0.344, 0.093, 0.256): 2 N at 1.22 Å
   C (0.500, 0.557, 0.250): 2 N at 1.22 Å
   N (0.404, 0.055, 0.379): 1 C at 1.22 Å, 2 Ti at 2.09–2.19 Å
   N (0.521, 0.555, 0.377): 1 C at 1.22 Å, 2 Ti at 2.11–2.16 Å
   N (0.713, 0.137, 0.368): 1 C at 1.22 Å, 2 Ti at 2.09–2.14 Å

2) C2/m, 110.7 Å³ per formula unit, energy above the lowest 16.5 kcal/mol; a = 13.205 Å, b = 3.383 Å, c = 4.978 Å, β = 95.3 °
   Ti (0.134, 0.000, 0.564): 7 N at 2.13–2.28 Å
   C (0.327, 0.000, 0.909): 2 N at 1.20–1.25 Å
   C (0.000, 0.000, 0.000): 2 N at 1.23 Å
   N (0.155, 0.500, 0.850): 1 C at 1.20 Å, 2 Ti at 2.21 Å
   N (0.194, 0.500, 0.340): 1 C at 1.25 Å, 3 Ti at 2.21–2.28 Å
   N (0.014, 0.000, 0.247): 1 C at 1.23 Å, 2 Ti at 2.13–2.24 Å

* * *

Crystal structures of Ti2CrAl (±0.6 kcal/mol)

1) F-43m, 62.1 Å³ per formula unit, energy above the lowest 12.5 kcal/mol; a = 6.286 Å
   Ti (0.250, 0.750, 0.250): 4 Ti at 2.72 Å, 4 Al at 2.72 Å, 6 Cr at 3.14 Å
   Ti (0.000, 0.000, 0.000): 4 Cr at 2.72 Å, 4 Ti at 2.72 Å, 6 Al at 3.14 Å
   Al (0.500, 0.500, 0.500): 10 Ti at 2.72–3.14 Å, 4 Cr at 2.72 Å
   Cr (0.250, 0.750, 0.750): 4 Al at 2.72 Å, 10 Ti at 2.72–3.14 Å
2) P4/mmm, 60.7 Å³ per formula unit, energy above the lowest 0.0 kcal/mol; a = 3.145 Å, c = 6.138 Å
   Ti (0.500, 0.500, 0.271): 4 Cr at 2.63 Å, 4 Al at 2.78 Å, 6 Ti at 2.81–3.33 Å
   Al (0.000, 0.000, 0.000): 8 Ti at 2.78 Å, 2 Cr at 3.07 Å
   Cr (0.000, 0.000, 0.500): 8 Ti at 2.63 Å, 2 Al at 3.07 Å, 4 Cr at 3.15 Å